# Relaxed crystal structures (computed, ±6 kJ/mol per atom)

### NiH12P3NO7
Space group P2_1/c (No. 14), 96 atoms in the conventional cell
Cell: a = 7.281 Å, b = 14.666 Å, c = 9.692 Å, β = 116.73 °
Ni ×4 at 0.5147 0.1728 0.4040; neighbours 6 O at 2.04–2.08 Å
P ×4 at 0.5869 0.6508 0.4505; neighbours 2 H at 1.40 Å, 2 O at 1.51 Å
P ×4 at 0.7409 0.3327 0.3043; neighbours 2 H at 1.40 Å, 2 O at 1.50 Å
P ×4 at 0.9107 0.9241 0.7309; neighbours 2 H at 1.40 Å, 2 O at 1.50–1.52 Å
H ×4 at 0.1859 0.3543 0.0536; neighbours 1 N at 1.03 Å
H ×4 at 0.9409 0.5922 0.8625; neighbours 1 N at 1.03 Å
H ×4 at 0.0299 0.6919 0.9571; neighbours 1 N at 1.03 Å
H ×4 at 0.7473 0.0460 0.3491; neighbours 1 O at 0.98 Å
H ×4 at 0.6036 0.3933 0.3220; neighbours 1 P at 1.40 Å
H ×4 at 0.6748 0.9345 0.0093; neighbours 1 P at 1.41 Å
H ×4 at 0.3470 0.9967 0.5483; neighbours 1 O at 0.97 Å
H ×4 at 0.0030 0.1593 0.1998; neighbours 1 P at 1.40 Å
H ×4 at 0.6247 0.3658 0.6201; neighbours 1 P at 1.40 Å
H ×4 at 0.9335 0.1255 0.8872; neighbours 1 P at 1.41 Å
H ×4 at 0.1874 0.3115 0.2136; neighbours 1 N at 1.03 Å
H ×4 at 0.8605 0.9668 0.8388; neighbours 1 P at 1.40 Å
N ×4 at 0.9005 0.8450 0.3883; neighbours 4 H at 1.03 Å
O ×4 at 0.3453 0.1816 0.1678; neighbours 1 P at 1.51 Å, 1 Ni at 2.06 Å
O ×4 at 0.0696 0.5204 0.2101; neighbours 1 P at 1.50 Å
O ×4 at 0.3594 0.2127 0.9119; neighbours 1 P at 1.51 Å, 1 Ni at 2.04 Å
O ×4 at 0.2520 0.7550 0.6116; neighbours 1 P at 1.51 Å, 1 Ni at 2.06 Å
O ×4 at 0.2857 0.4061 0.9164; neighbours 1 P at 1.52 Å, 1 Ni at 2.08 Å
O ×4 at 0.3683 0.5502 0.1254; neighbours 2 H at 0.97 Å, 1 Ni at 2.06 Å
O ×4 at 0.6963 0.3288 0.1379; neighbours 1 P at 1.50 Å, 1 Ni at 2.05 Å
Volume 231.1 Å³ per formula unit, formation energy −2435 kJ/mol

---

### Na2LiFeCPO7
Space group P1 (No. 1), 26 atoms in the conventional cell
Cell: a = 5.029 Å, b = 6.580 Å, c = 8.731 Å, α = 93.90 °, β = 91.49 °, γ = 90.05 °
Na ×1 at 0.2430 0.2694 0.0866; neighbours 6 O at 2.25–2.64 Å
Na ×1 at 0.7475 0.9766 0.2434; neighbours 7 O at 2.35–2.78 Å
Na ×1 at 0.2529 0.5142 0.7464; neighbours 7 O at 2.28–2.79 Å
Na ×1 at 0.2522 0.0091 0.7478; neighbours 7 O at 2.26–2.79 Å
Li ×1 at 0.7764 0.4450 0.2946; neighbours 4 O at 1.99–2.12 Å
Li ×1 at 0.7637 0.7483 0.8919; neighbours 4 O at 1.92–2.36 Å
Fe ×1 at 0.2157 0.7331 0.3551; neighbours 5 O at 2.03–2.11 Å
Fe ×1 at 0.7783 0.2589 0.6514; neighbours 6 O at 2.08–2.30 Å
P ×1 at 0.2849 0.2420 0.4150; neighbours 4 O at 1.53–1.55 Å
P ×1 at 0.7000 0.7498 0.5848; neighbours 4 O at 1.54 Å
C ×1 at 0.2788 0.7512 0.0448; neighbours 3 O at 1.28 Å
C ×1 at 0.7320 0.2709 0.9507; neighbours 3 O at 1.28 Å
O ×1 at 0.7190 0.2615 0.0963; neighbours 1 C at 1.28 Å, 1 Li at 2.06 Å, 3 Na at 2.35–2.64 Å
O ×1 at 0.0258 0.7591 0.0586; neighbours 1 C at 1.28 Å, 1 Li at 1.94 Å, 1 Na at 2.53 Å
O ×1 at 0.4302 0.7106 0.1602; neighbours 1 C at 1.29 Å, 1 Fe at 2.04 Å, 1 Na at 2.43 Å
O ×1 at 0.2180 0.0459 0.3164; neighbours 1 P at 1.53 Å, 1 Fe at 2.11 Å, 3 Na at 2.47–2.78 Å
O ×1 at 0.1676 0.4171 0.3266; neighbours 1 P at 1.54 Å, 1 Li at 1.99 Å, 1 Fe at 2.09 Å, 1 Na at 2.29 Å
O ×1 at 0.5915 0.2660 0.4325; neighbours 1 P at 1.55 Å, 1 Li at 1.99 Å, 1 Fe at 2.11 Å, 1 Na at 2.57 Å
O ×1 at 0.8199 0.7278 0.4247; neighbours 1 P at 1.54 Å, 1 Fe at 2.10 Å, 1 Li at 2.12 Å, 1 Na at 2.38 Å
O ×1 at 0.1690 0.2432 0.5748; neighbours 1 P at 1.53 Å, 1 Fe at 2.09 Å, 2 Na at 2.26–2.28 Å
O ×1 at 0.3949 0.7456 0.5668; neighbours 1 P at 1.54 Å, 1 Fe at 2.03 Å, 2 Na at 2.38 Å
O ×1 at 0.7887 0.5773 0.6867; neighbours 1 P at 1.55 Å, 1 Li at 2.06 Å, 1 Fe at 2.10 Å, 2 Na at 2.42–2.79 Å
O ×1 at 0.7862 0.9468 0.6777; neighbours 1 P at 1.54 Å, 1 Fe at 2.08 Å, 1 Li at 2.36 Å, 2 Na at 2.43–2.79 Å
O ×1 at 0.5198 0.2754 0.8652; neighbours 1 C at 1.29 Å, 1 Fe at 2.30 Å, 3 Na at 2.35–2.41 Å
O ×1 at 0.9572 0.2740 0.8841; neighbours 1 C at 1.29 Å, 1 Fe at 2.20 Å, 3 Na at 2.25–2.55 Å
O ×1 at 0.3868 0.7814 0.9167; neighbours 1 C at 1.28 Å, 1 Li at 1.92 Å, 2 Na at 2.26–2.31 Å
Volume 144.1 Å³ per formula unit, formation energy −2744 kJ/mol

---

### ErRu3
Space group Pm-3m (No. 221), 4 atoms in the conventional cell
Cell: a = 3.989 Å
Er ×1 at 0.5000 0.5000 0.5000; neighbours 12 Ru at 2.82 Å, 6 Er at 3.99 Å
Ru ×3 at 0.5000 0.0000 0.0000; neighbours 4 Er at 2.82 Å, 8 Ru at 2.82 Å
Volume 63.5 Å³ per formula unit, formation energy 64 kJ/mol

---

### CoAl2O4
Space group Fd-3m (No. 227), 56 atoms in the conventional cell, origin choice 2
Cell: a = 8.075 Å
Al ×16 at 0.0000 0.2500 0.2500; neighbours 6 O at 1.91 Å
Co ×8 at 0.6250 0.6250 0.6250; neighbours 4 O at 1.95 Å
O ×32 at 0.2355 0.0145 0.0145; neighbours 3 Al at 1.91 Å, 1 Co at 1.95 Å
Volume 65.8 Å³ per formula unit, formation energy −1955 kJ/mol

---

### ThNi5
Space group P6/mmm (No. 191), 6 atoms in the conventional cell
Cell: a = 4.919 Å, c = 3.978 Å
Th ×1 at 0.0000 0.0000 0.0000; neighbours 18 Ni at 2.84–3.16 Å, 8 Th at 3.98–4.92 Å
Ni ×2 at 0.3333 0.6667 0.0000; neighbours 9 Ni at 2.44–2.84 Å, 3 Th at 2.84 Å
Ni ×3 at 0.5000 0.0000 0.5000; neighbours 8 Ni at 2.44–2.46 Å, 4 Th at 3.16 Å
Volume 83.4 Å³ per formula unit, formation energy −233 kJ/mol

---

### Ba3Al2F12
Space group Pnnm (No. 58), 68 atoms in the conventional cell
Cell: a = 9.802 Å, b = 10.122 Å, c = 9.445 Å
Ba ×4 at 0.3511 0.8558 0.5000; neighbours 13 F at 2.65–3.42 Å
Ba ×4 at 0.2099 0.2705 0.5000; neighbours 13 F at 2.58–3.35 Å
Ba ×4 at 0.5000 0.5000 0.2519; neighbours 10 F at 2.69–2.78 Å
Al ×8 at 0.6432 0.8983 0.1860; neighbours 6 F at 1.76–1.85 Å
F ×8 at 0.5525 0.7520 0.1480; neighbours 1 Al at 1.76 Å, 3 Ba at 2.78–3.42 Å
F ×8 at 0.5925 0.8966 0.3646; neighbours 1 Al at 1.76 Å, 3 Ba at 2.72–2.87 Å
F ×8 at 0.2328 0.4485 0.7156; neighbours 1 Al at 1.80 Å, 3 Ba at 2.69–2.96 Å
F ×4 at 0.5000 0.0000 0.8659; neighbours 2 Al at 1.81 Å, 2 Ba at 3.35 Å
F ×4 at 0.7007 0.9071 0.0000; neighbours 2 Al at 1.85 Å, 2 Ba at 3.04–3.26 Å
F ×4 at 0.3557 0.5238 0.0000; neighbours 4 Ba at 2.58–2.78 Å
F ×4 at 0.0345 0.8574 0.0000; neighbours 4 Ba at 2.65–2.81 Å
F ×8 at 0.2978 0.6882 0.7221; neighbours 1 Al at 1.78 Å, 3 Ba at 2.75 Å
Volume 234.3 Å³ per formula unit, formation energy −6785 kJ/mol